Crystal structure (calculated, machine-learned potential, ±0.05 eV per atom)

### Nd7Co6Al7
Space group P4/mbm (No. 127), 40 atoms in the conventional cell
Cell: a = 13.642 Å, c = 4.195 Å
Nd ×2 at 0.5000 0.5000 0.0000; neighbours 8 Al at 3.10 Å, 6 Nd at 3.62–4.20 Å, 4 Co at 3.63 Å
Nd ×4 at 0.3690 0.8690 0.5000; neighbours 6 Co at 2.90–3.06 Å, 5 Al at 3.00–3.28 Å, 6 Nd at 3.54–4.20 Å
Nd ×8 at 0.5476 0.7609 0.0000; neighbours 5 Co at 2.57–3.95 Å, 7 Al at 3.10–3.33 Å, 6 Nd at 3.54–4.20 Å
Al ×2 at 0.0000 0.5000 0.0000; neighbours 4 Co at 2.54 Å, 8 Nd at 3.28–3.33 Å
Al ×4 at 0.2134 0.7134 0.5000; neighbours 5 Co at 2.68 Å, 2 Al at 2.80 Å, 5 Nd at 3.00–3.10 Å
Al ×8 at 0.6367 0.5961 0.5000; neighbours 2 Co at 2.50 Å, 1 Al at 2.80 Å, 7 Nd at 3.10–3.33 Å
Co ×4 at 0.0740 0.5740 0.5000; neighbours 3 Al at 2.54–2.69 Å, 1 Co at 2.86 Å, 6 Nd at 2.90–3.10 Å
Co ×8 at 0.8357 0.7907 0.0000; neighbours 1 Co at 2.44 Å, 4 Al at 2.50–2.68 Å, 6 Nd at 2.57–3.95 Å
Volume 390.4 Å³ per formula unit, formation energy −8.65 eV per formula unit
Same arrangement of atoms: Pr7Co6Al7, Sm7Co6Al7